# CeQ4Sb12 in Im-3 (No. 204): Q = Fe, Ru and Os (computed, ±0.05 eV per atom)

CeFe4Sb12: a 9.071 Å; Q–Sb distance 2.53 Å; formation energy -4.40 eV per formula unit. CeRu4Sb12: a 9.240 Å; Q–Sb distance 2.60 Å; formation energy -7.20 eV per formula unit. CeOs4Sb12: a 9.276 Å; Q–Sb distance 2.62 Å; formation energy -4.50 eV per formula unit.

# Crystal structures of Sr2CeSbO6 (±7 meV/atom)

1) Pn-3, 148.7 Å³ per formula unit, relative energy 0 meV/atom
   Sr: 12 O at 2.97 Å
   Sr: 8 O at 2.53–3.05 Å
   Ce: 6 O at 2.32 Å
   Sb: 6 O at 1.98 Å
   O: 1 Sb at 1.98 Å, 1 Ce at 2.32 Å, 3 Sr at 2.53–3.05 Å
2) Fm-3m, 152.3 Å³ per formula unit, relative energy 62 meV/atom
   Sr: 12 O at 3.00 Å
   Ce: 6 O at 2.28 Å
   Sb: 6 O at 1.96 Å
   O: 1 Sb at 1.96 Å, 1 Ce at 2.28 Å, 4 Sr at 3.00 Å

# Crystal structures of KSrCeSbO6 (±6 kJ/mol)

1) F-43m, 144.4 Å³ per formula unit, energy above the lowest 23.2 kJ/mol
   K: 12 O at 2.95 Å
   Sr: 12 O at 2.95 Å
   Ce: 6 O at 2.19 Å
   Sb: 6 O at 1.97 Å
   O: 1 Sb at 1.97 Å, 1 Ce at 2.19 Å, 2 K at 2.95 Å, 2 Sr at 2.95 Å

2) P4_2/nnm, 142.8 Å³ per formula unit, energy above the lowest 0.0 kJ/mol
   K: 12 O at 2.82–3.15 Å
   Sr: 12 O at 2.59–3.06 Å
   Sr: 12 O at 2.71–3.30 Å
   Ce: 6 O at 2.20 Å
   Sb: 6 O at 1.98 Å
   O: 1 Sb at 1.99 Å, 1 Ce at 2.21 Å, 2 Sr at 2.71–3.06 Å, 2 K at 2.82–3.15 Å
   O: 1 Sb at 1.98 Å, 1 Ce at 2.20 Å, 2 Sr at 2.59–3.30 Å, 2 K at 2.97 Å

# Mixtures of solids and their lowest-energy products at 0 K

CeSe2 + WSe2: no products of lower energy found
TcBr4 + ScBr3: no products of lower energy found

# Relaxed crystal structures (±5 kJ/mol per atom)

CeSe2
Space group P1 (No. 1), 36 atoms in the conventional cell
Cell: a = 9.272 Å, b = 10.908 Å, c = 11.799 Å, α = 82.77 °, β = 79.63 °, γ = 81.37 °
Ce ×1 at 0.3930 0.3088 0.0885
Ce ×1 at 0.4181 0.9298 0.7721
Ce ×1 at 0.0587 0.2998 0.7006
Ce ×1 at 0.5640 0.3287 0.7489
Ce ×1 at 0.4802 0.9591 0.1596
Ce ×1 at 0.0207 0.3634 0.3491
Ce ×1 at 0.2664 0.6233 0.9103
Ce ×1 at 0.4053 0.1725 0.4398
Ce ×1 at 0.6861 0.7040 0.4480
Ce ×1 at 0.5430 0.6099 0.1511
Ce ×1 at 0.8761 0.9963 0.6329
Ce ×1 at 0.2118 0.6716 0.5736
Se ×1 at 0.4580 0.1247 0.9399
Se ×1 at 0.3581 0.1806 0.6839
Se ×1 at 0.8725 0.7112 0.6346
Se ×1 at 0.6010 0.9571 0.5397
Se ×1 at 0.9756 0.8067 0.4510
Se ×1 at 0.5721 0.4722 0.9467
Se ×1 at 0.6518 0.1578 0.2179
Se ×1 at 0.4061 0.7568 0.3515
Se ×1 at 0.8055 0.4274 0.5672
Se ×1 at 0.4751 0.6263 0.6835
Se ×1 at 0.5215 0.3571 0.2711
Se ×1 at 0.7189 0.2491 0.5121
Se ×1 at 0.2184 0.5230 0.1612
Se ×1 at 0.3678 0.8100 0.0117
Se ×1 at 0.0961 0.1346 0.5145
Se ×1 at 0.8232 0.1605 0.8118
Se ×1 at 0.7415 0.8108 0.0508
Se ×1 at 0.2209 0.4334 0.4871
Se ×1 at 0.0388 0.5317 0.8176
Se ×1 at 0.2282 0.1502 0.2413
Se ×1 at 0.7776 0.8894 0.2197
Se ×1 at 0.8014 0.5469 0.2641
Se ×1 at 0.2045 0.3585 0.8950
Se ×1 at 0.1419 0.8568 0.7516
Volume 96.2 Å³ per formula unit, formation energy −485 kJ/mol

MoSe2
Space group P-3m1 (No. 164), 6 atoms in the conventional cell
Cell: a = 3.274 Å, c = 21.037 Å
Mo ×2 at 0.6667 0.3333 0.1533
Se ×2 at 0.3333 0.6667 0.2324
Se ×2 at 0.6667 0.3333 0.9259
Volume 97.7 Å³ per formula unit, formation energy −209 kJ/mol
Same arrangement of atoms: WS2, MoS2, WSe2

CuDy3SiSe7
Space group P6_3 (No. 173), 24 atoms in the conventional cell
Cell: a = 10.253 Å, c = 5.910 Å
Dy ×6 at 0.2260 0.8695 0.7379
Cu ×2 at 0.0000 0.0000 0.1969
Si ×2 at 0.6667 0.3333 0.8273
Se ×2 at 0.3333 0.6667 0.9488
Se ×6 at 0.4194 0.5202 0.4812
Se ×6 at 0.7378 0.8349 0.2155
Volume 269.0 Å³ per formula unit, formation energy −1823 kJ/mol
Same arrangement of atoms: AgNd3SiS7, CuSm3SiS7, CuSm3SnSe7, CuHo3SiS7

CoH18BN6Br2F4
Space group P2_1/c (No. 14), 128 atoms in the conventional cell
Cell: a = 13.736 Å, b = 7.444 Å, c = 12.079 Å, β = 109.52 °
Co ×2 at 0.5000 0.0000 0.5000
Co ×2 at 0.0000 0.0000 0.0000
B ×4 at 0.1972 0.0428 0.7248
H ×4 at 0.8437 0.3800 0.3361
H ×4 at 0.6681 0.8470 0.6094
H ×4 at 0.1106 0.2248 0.5237
H ×4 at 0.4004 0.8403 0.3143
H ×4 at 0.4505 0.5239 0.1834
H ×4 at 0.0597 0.0715 0.2174
H ×4 at 0.6528 0.4352 0.9308
H ×4 at 0.0657 0.8966 0.8400
H ×4 at 0.4251 0.1977 0.9154
H ×4 at 0.4046 0.3436 0.8084
H ×4 at 0.9949 0.6902 0.0861
H ×4 at 0.8469 0.2103 0.9609
H ×4 at 0.5440 0.3106 0.5878
H ×4 at 0.9879 0.7455 0.8583
H ×4 at 0.3486 0.7131 0.9127
H ×4 at 0.0983 0.1864 0.8982
H ×4 at 0.6124 0.6406 0.8980
H ×4 at 0.1980 0.9911 0.0733
Br ×4 at 0.4078 0.5040 0.6212
Br ×4 at 0.8221 0.0697 0.6151
N ×4 at 0.4122 0.4882 0.0983
N ×4 at 0.5822 0.3091 0.0989
N ×4 at 0.9418 0.7140 0.5465
N ×4 at 0.8596 0.4067 0.4234
N ×4 at 0.9976 0.6193 0.3550
N ×4 at 0.4063 0.1718 0.3931
F ×4 at 0.2211 0.2049 0.6815
F ×4 at 0.1976 0.4329 0.3398
F ×4 at 0.0956 0.9941 0.6547
F ×4 at 0.2660 0.5895 0.2204
Volume 291.0 Å³ per formula unit, formation energy −2802 kJ/mol

ZnMo3P3O13
Space group P2_1/m (No. 11), 40 atoms in the conventional cell
Cell: a = 7.169 Å, b = 6.496 Å, c = 10.875 Å, β = 99.39 °
Zn ×2 at 0.6030 0.2500 0.1363
Mo ×2 at 0.3528 0.7500 0.2163
Mo ×2 at 0.7480 0.7500 0.4458
Mo ×2 at 0.0000 0.0000 0.0000
P ×2 at 0.2281 0.7500 0.4974
P ×2 at 0.7350 0.7500 0.7673
P ×2 at 0.3181 0.2500 0.8792
O ×2 at 0.3487 0.2500 0.7438
O ×4 at 0.7341 0.0622 0.4188
O ×2 at 0.7945 0.7500 0.6426
O ×4 at 0.2280 0.0432 0.9039
O ×2 at 0.6207 0.2500 0.5926
O ×2 at 0.8927 0.2500 0.8976
O ×2 at 0.0291 0.7500 0.4205
O ×4 at 0.6072 0.5695 0.7948
O ×2 at 0.5211 0.2500 0.9553
O ×2 at 0.0877 0.2500 0.1270
Volume 249.8 Å³ per formula unit, formation energy −3899 kJ/mol

La5In3Br
Space group P6_3/mcm (No. 193), 18 atoms in the conventional cell
Cell: a = 9.704 Å, c = 6.897 Å
La ×6 at 0.7356 0.0000 0.7500
La ×4 at 0.6667 0.3333 0.0000
In ×6 at 0.0000 0.6085 0.2500
Br ×2 at 0.0000 0.0000 0.0000
Volume 281.2 Å³ per formula unit, formation energy −699 kJ/mol
Same arrangement of atoms: Y5Sb3F, Zr5Sb3Se

# Crystal structures of Ce2FeSe2O2 (±1.1 kcal/mol)

A) Cmc2_1, 135.7 Å³ per formula unit, relative energy 1.3 kcal/mol; a = 3.932 Å, b = 16.143 Å, c = 17.098 Å
   Ce: 3 to 4 O at 2.30–2.44 Å, 4 to 5 Se at 3.03–3.36 Å
   Fe: 0 to 2 O at 1.91 Å, 4 Se at 2.46–2.90 Å
   Se: 0 to 4 Fe at 2.46–2.90 Å, 2 to 6 Ce at 3.03–3.36 Å
   O: 3 to 4 Ce at 2.30–2.44 Å, 0 to 1 Fe at 1.91 Å
B) C2/m, 132.8 Å³ per formula unit, relative energy 0.0 kcal/mol; a = 11.294 Å, b = 3.899 Å, c = 7.084 Å, β = 121.6 °
   Ce: 3 O at 2.32–2.38 Å, 6 Se at 3.07–4.04 Å
   Fe: 2 O at 1.96 Å, 4 Se at 2.79 Å
   Se: 2 Fe at 2.79 Å, 6 Ce at 3.07–4.04 Å
   O: 1 Fe at 1.96 Å, 3 Ce at 2.32–2.38 Å